Relaxed crystal structures (calculated, machine-learned potential, ±5 kJ/mol per atom)

Rb2InAuF6
Space group Fm-3m (No. 225), 40 atoms in the conventional cell
Cell: a = 8.960 Å
Rb ×8 at 0.2500 0.7500 0.2500; neighbours 12 F at 3.17 Å
In ×4 at 0.5000 0.0000 0.5000; neighbours 6 F at 2.05 Å
Au ×4 at 0.5000 0.5000 0.5000
F ×24 at 0.2290 0.0000 0.0000; neighbours 1 In at 2.05 Å, 4 Rb at 3.17 Å
Volume 179.8 Å³ per formula unit, formation energy -2257 kJ/mol

Mg14YSi
Space group P-6m2 (No. 187), 16 atoms in the conventional cell
Cell: a = 6.400 Å, c = 10.185 Å
Y ×1 at 0.0000 0.0000 0.0000; neighbours 12 Mg at 3.20–3.23 Å
Mg ×3 at 0.0133 0.5066 0.0000; neighbours 10 Mg at 3.07–3.33 Å, 2 Y at 3.20 Å
Mg ×3 at 0.9907 0.4954 0.5000; neighbours 10 Mg at 3.07–3.29 Å
Mg ×6 at 0.1624 0.8376 0.2631; neighbours 1 Si at 3.01 Å, 10 Mg at 3.07–3.28 Å, 1 Y at 3.23 Å
Mg ×2 at 0.6667 0.3333 0.2396; neighbours 12 Mg at 3.11–3.21 Å
Si ×1 at 0.0000 0.0000 0.5000; neighbours 6 Mg at 3.01 Å
Volume 361.3 Å³ per formula unit, formation energy 25 kJ/mol

CrMoAs2
Space group Pmc2_1 (No. 26), 8 atoms in the conventional cell
Cell: a = 3.360 Å, b = 6.291 Å, c = 5.821 Å
Cr ×2 at 0.5000 0.0616 0.5092; neighbours 6 As at 2.43–2.57 Å, 2 Mo at 2.92 Å, 4 Cr at 3.01–3.36 Å
Mo ×2 at 0.0000 0.4402 0.4922; neighbours 6 As at 2.50–2.68 Å, 2 Cr at 2.92 Å, 4 Mo at 3.01–3.36 Å
As ×2 at 0.0000 0.8300 0.3079; neighbours 2 Mo at 2.50–2.68 Å, 4 Cr at 2.51 Å
As ×2 at 0.5000 0.6891 0.6907; neighbours 2 Cr at 2.43–2.57 Å, 4 Mo at 2.56 Å
Volume 61.5 Å³ per formula unit, formation energy -108 kJ/mol

Li2FeP2O7
Space group P-1 (No. 2), 48 atoms in the conventional cell
Cell: a = 5.159 Å, b = 8.608 Å, c = 11.820 Å, α = 96.91 °, β = 100.67 °, γ = 90.13 °
Li ×2 at 0.7652 0.5858 0.1362; neighbours 4 O at 1.91–2.07 Å
Li ×2 at 0.2499 0.0745 0.1315; neighbours 4 O at 1.93–2.08 Å
Li ×2 at 0.1855 0.8968 0.3473; neighbours 4 O at 1.94–1.97 Å
Li ×2 at 0.6896 0.3940 0.3454; neighbours 4 O at 1.94–2.01 Å
Fe ×2 at 0.7361 0.2575 0.0143; neighbours 5 O at 2.03–2.44 Å
Fe ×2 at 0.7519 0.7498 0.5002; neighbours 6 O at 2.12–2.20 Å
P ×2 at 0.7215 0.5697 0.8739; neighbours 4 O at 1.51–1.61 Å
P ×2 at 0.2254 0.0677 0.8710; neighbours 4 O at 1.50–1.61 Å
P ×2 at 0.8030 0.4392 0.6406; neighbours 4 O at 1.51–1.65 Å
P ×2 at 0.3106 0.9386 0.6394; neighbours 4 O at 1.51–1.65 Å
O ×2 at 0.8530 0.4553 0.7838; neighbours 2 P at 1.61–1.65 Å, 1 Li at 2.07 Å
O ×2 at 0.3685 0.9572 0.7825; neighbours 2 P at 1.61–1.65 Å, 1 Li at 2.08 Å
O ×2 at 0.9249 0.5862 0.6119; neighbours 1 P at 1.51 Å, 1 Li at 1.96 Å, 1 Fe at 2.13 Å
O ×2 at 0.4278 0.0858 0.6088; neighbours 1 P at 1.51 Å, 1 Li at 1.97 Å, 1 Fe at 2.13 Å
O ×2 at 0.4335 0.5969 0.8255; neighbours 1 P at 1.52 Å, 2 Li at 2.01 Å, 1 Fe at 2.44 Å
O ×2 at 0.9429 0.0922 0.8174; neighbours 1 P at 1.50 Å, 2 Li at 1.95 Å
O ×2 at 0.9538 0.2941 0.6125; neighbours 1 P at 1.51 Å, 1 Li at 1.94 Å, 1 Fe at 2.20 Å
O ×2 at 0.4596 0.7927 0.6114; neighbours 1 P at 1.51 Å, 1 Li at 1.94 Å, 1 Fe at 2.18 Å
O ×2 at 0.7466 0.4829 0.9786; neighbours 1 P at 1.51 Å, 1 Li at 1.95 Å, 1 Fe at 2.04 Å
O ×2 at 0.2445 0.9750 0.9732; neighbours 1 P at 1.51 Å, 1 Li at 1.96 Å, 1 Fe at 2.03 Å
O ×2 at 0.6119 0.7799 0.0999; neighbours 1 P at 1.52 Å, 1 Li at 1.91 Å, 1 Fe at 2.04 Å
O ×2 at 0.1144 0.2787 0.1042; neighbours 1 P at 1.52 Å, 1 Li at 1.93 Å, 1 Fe at 2.04 Å
O ×2 at 0.4928 0.5748 0.3958; neighbours 1 P at 1.51 Å, 1 Li at 1.95 Å, 1 Fe at 2.12 Å
O ×2 at 0.9851 0.0774 0.3966; neighbours 1 P at 1.51 Å, 1 Li at 1.96 Å, 1 Fe at 2.12 Å
Volume 128.0 Å³ per formula unit, formation energy -2835 kJ/mol